# Crystal structures (calculated, ±0.05 eV/atom)

Na2Ca2Ti6Si3S9O48
Space group P1 (No. 1), 210 atoms in the conventional cell
Cell: a = 8.534 Å, b = 14.663 Å, c = 22.351 Å, α = 90.40 °, β = 90.06 °, γ = 90.06 °
Na: neighbours 6 O at 2.25–2.77 Å
Ca: neighbours 6 to 8 O at 2.14–3.10 Å
Ti: neighbours 6 O at 1.72–2.21 Å
Si: neighbours 4 O at 1.54–1.70 Å
S: neighbours 4 O at 1.43–1.52 Å
O: neighbours 0 to 1 Si at 1.54–1.70 Å, 0 to 1 Ca at 2.14–3.10 Å, 0 to 1 Na at 2.25–2.77 Å, 0 to 1 Ti at 1.72–2.21 Å, 0 to 1 S at 1.43–1.52 Å
Volume 932.3 Å³ per formula unit, formation energy -2.349 eV/atom

NaSrLaMnO6
Space group P1 (No. 1), 10 atoms in the conventional cell
Cell: a = 5.470 Å, b = 5.604 Å, c = 5.843 Å, α = 116.82 °, β = 92.63 °, γ = 117.26 °
Na ×1 at 0.2391 0.4711 0.6778; neighbours 7 O at 2.30–3.00 Å
Sr ×1 at 0.7344 0.5096 0.2733; neighbours 10 O at 2.47–3.21 Å
La ×1 at 0.9848 0.9992 0.9797; neighbours 7 O at 2.28–3.37 Å
Mn ×1 at 0.4766 0.0016 0.5220; neighbours 6 O at 1.72–1.95 Å
O ×1 at 0.8295 0.0332 0.6196; neighbours 1 Mn at 1.89 Å, 1 Na at 2.30 Å, 1 La at 2.35 Å, 1 Sr at 2.47 Å
O ×1 at 0.2107 0.9781 0.3277; neighbours 1 Mn at 1.72 Å, 1 La at 2.41 Å, 1 Na at 2.51 Å, 2 Sr at 2.59–3.21 Å
O ×1 at 0.2641 0.5414 0.3122; neighbours 1 Mn at 1.94 Å, 1 Na at 2.34 Å, 1 La at 2.34 Å, 2 Sr at 2.67–2.81 Å
O ×1 at 0.6900 0.4620 0.7124; neighbours 1 Mn at 1.95 Å, 1 La at 2.28 Å, 2 Na at 2.49–3.00 Å, 2 Sr at 2.71–3.15 Å
O ×1 at 0.3916 0.0081 0.8156; neighbours 1 Mn at 1.79 Å, 1 Na at 2.42 Å, 2 La at 2.45–3.37 Å, 1 Sr at 2.55 Å
O ×1 at 0.6791 0.9957 0.2596; neighbours 1 Mn at 1.93 Å, 1 La at 2.39 Å, 2 Sr at 2.72–2.91 Å, 1 Na at 2.90 Å
Volume 134.7 Å³ per formula unit, formation energy -2.211 eV/atom

Cr5Te8
Space group C2/m (No. 12), 26 atoms in the conventional cell
Cell: a = 12.032 Å, b = 7.822 Å, c = 8.984 Å, β = 131.29 °
Cr ×4 at 0.0000 0.2674 0.5000; neighbours 6 Te at 2.67–2.76 Å
Cr ×4 at 0.7651 0.5000 0.0115; neighbours 6 Te at 2.67–2.78 Å, 1 Cr at 3.12 Å
Cr ×2 at 0.0000 0.0000 0.0000; neighbours 6 Te at 2.71–2.73 Å, 2 Cr at 3.12 Å
Te ×4 at 0.0518 0.5000 0.3344; neighbours 3 Cr at 2.67 Å
Te ×8 at 0.2094 0.2481 0.1706; neighbours 4 Cr at 2.71–2.74 Å
Te ×4 at 0.0318 0.0000 0.3302; neighbours 4 Cr at 2.73–2.78 Å
Volume 317.7 Å³ per formula unit, formation energy -0.351 eV/atom

CaSO6
Space group C2/c (No. 15), 32 atoms in the conventional cell
Cell: a = 5.903 Å, b = 17.676 Å, c = 5.490 Å, β = 114.63 °
Ca ×4 at 0.0000 0.8134 0.2500; neighbours 6 O at 2.30–2.42 Å
S ×4 at 0.0000 0.6720 0.7500; neighbours 4 O at 1.46–1.49 Å
O ×8 at 0.0636 0.7208 0.5665; neighbours 1 S at 1.49 Å, 2 Ca at 2.30–2.42 Å
O ×8 at 0.2227 0.6269 0.8980; neighbours 1 S at 1.46 Å, 1 Ca at 2.36 Å
O ×8 at 0.6060 0.9490 0.8335; neighbours 1 O at 1.20 Å
Volume 130.2 Å³ per formula unit, formation energy -1.777 eV/atom

Na6RuH28Te2O30
Space group P-1 (No. 2), 67 atoms in the conventional cell
Cell: a = 6.932 Å, b = 8.626 Å, c = 11.480 Å, α = 111.39 °, β = 97.51 °, γ = 92.85 °
Na ×2 at 0.6876 0.0870 0.2504; neighbours 6 O at 2.28–2.63 Å
Na ×2 at 0.6056 0.6455 0.1373; neighbours 6 O at 2.34–2.69 Å
Na ×2 at 0.8394 0.3922 0.5611; neighbours 6 O at 2.32–2.75 Å
Te ×2 at 0.8518 0.1279 0.7883; neighbours 6 O at 1.85–2.01 Å
H ×2 at 0.9583 0.5446 0.1785; neighbours 1 O at 0.99 Å
H ×2 at 0.8643 0.3725 0.0808; neighbours 1 O at 0.98 Å
H ×2 at 0.0751 0.8917 0.5136; neighbours 1 O at 0.96 Å
H ×2 at 0.8955 0.8487 0.3342; neighbours 1 O at 0.98 Å
H ×2 at 0.8899 0.3873 0.2750; neighbours 1 O at 0.98 Å
H ×2 at 0.9766 0.7387 0.6998; neighbours 1 O at 0.98 Å
H ×2 at 0.8630 0.8751 0.5345; neighbours 1 O at 1.00 Å
H ×2 at 0.7934 0.6622 0.9717; neighbours 1 O at 0.98 Å
H ×2 at 0.6603 0.0964 0.5261; neighbours 1 O at 0.99 Å
H ×2 at 0.7357 0.4821 0.8759; neighbours 1 O at 1.00 Å
H ×2 at 0.6637 0.7991 0.7764; neighbours 1 O at 0.98 Å
H ×2 at 0.4946 0.1015 0.4233; neighbours 1 O at 0.99 Å
H ×2 at 0.4403 0.3231 0.1787; neighbours 1 O at 0.97 Å
H ×2 at 0.3881 0.8908 0.0749; neighbours 1 O at 0.97 Å
Ru ×1 at 0.0000 0.0000 0.0000; neighbours 6 O at 1.73–2.03 Å
O ×2 at 0.8803 0.8715 0.2557; neighbours 1 H at 0.98 Å, 1 Te at 1.99 Å, 2 Na at 2.36–2.51 Å
O ×2 at 0.8387 0.4645 0.1559; neighbours 2 H at 0.98 Å, 1 Na at 2.34 Å
O ×2 at 0.9478 0.3523 0.3433; neighbours 2 H at 0.98 Å, 3 Na at 2.39–2.63 Å
O ×2 at 0.9548 0.8193 0.4757; neighbours 2 H at 0.96–1.00 Å, 1 Na at 2.32 Å
O ×2 at 0.7649 0.0063 0.0368; neighbours 1 Ru at 1.73 Å, 1 Na at 2.43 Å
O ×2 at 0.9741 0.2146 0.9666; neighbours 1 Te at 1.96 Å, 1 Ru at 2.03 Å
O ×2 at 0.8904 0.9183 0.8140; neighbours 1 Te at 1.96 Å, 1 Ru at 2.01 Å
O ×2 at 0.3614 0.4146 0.5470; neighbours 1 O at 1.20 Å, 1 Na at 2.75 Å
O ×2 at 0.8296 0.3347 0.7759; neighbours 1 Te at 1.85 Å, 1 Na at 2.70 Å
O ×2 at 0.7332 0.0007 0.6237; neighbours 1 Te at 1.86 Å
O ×2 at 0.5897 0.6240 0.3638; neighbours 1 O at 1.20 Å, 1 Na at 2.69 Å
O ×2 at 0.6327 0.1436 0.4596; neighbours 2 H at 0.99 Å, 2 Na at 2.33–2.36 Å
O ×2 at 0.6774 0.5805 0.9319; neighbours 2 H at 0.98–1.00 Å, 2 Na at 2.34–2.52 Å
O ×2 at 0.4076 0.8664 0.1515; neighbours 1 H at 0.97 Å, 1 Te at 2.01 Å, 2 Na at 2.37–2.48 Å
O ×2 at 0.4620 0.2671 0.2382; neighbours 2 H at 0.97 Å, 1 Na at 2.28 Å
Volume 630.1 Å³ per formula unit, formation energy -1.179 eV/atom

Cr12Fe3S20
Space group P-1 (No. 2), 35 atoms in the conventional cell
Cell: a = 8.154 Å, b = 8.212 Å, c = 9.086 Å, α = 76.77 °, β = 75.93 °, γ = 86.81 °
Cr ×2 at 0.7002 0.7006 0.7000; neighbours 6 S at 2.41–2.47 Å
Cr ×2 at 0.0452 0.5673 0.2912; neighbours 6 S at 2.34–2.45 Å
Cr ×2 at 0.6474 0.1663 0.8900; neighbours 6 S at 2.35–2.47 Å
Cr ×2 at 0.2482 0.7651 0.4876; neighbours 6 S at 2.34–2.48 Å
Cr ×2 at 0.8477 0.3666 0.0901; neighbours 6 S at 2.35–2.47 Å
Cr ×2 at 0.4461 0.9674 0.6907; neighbours 6 S at 2.35–2.45 Å
Fe ×2 at 0.9017 0.9011 0.9013; neighbours 6 S at 2.42–2.51 Å
Fe ×1 at 0.5000 0.5000 0.5000; neighbours 6 S at 2.43–2.49 Å
S ×2 at 0.9992 0.7270 0.7024; neighbours 4 Cr at 2.43–2.47 Å, 1 Fe at 2.51 Å
S ×2 at 0.2010 0.9266 0.9041; neighbours 3 Cr at 2.40–2.45 Å, 2 Fe at 2.47 Å
S ×2 at 0.3998 0.1293 0.1055; neighbours 4 Cr at 2.42–2.47 Å, 1 Fe at 2.50 Å
S ×2 at 0.5979 0.3269 0.3037; neighbours 4 Cr at 2.43–2.48 Å, 1 Fe at 2.49 Å
S ×2 at 0.7988 0.5310 0.5060; neighbours 4 Cr at 2.41–2.47 Å, 1 Fe at 2.48 Å
S ×2 at 0.5081 0.7555 0.3014; neighbours 3 Cr at 2.35–2.38 Å, 1 Fe at 2.43 Å
S ×2 at 0.7078 0.9559 0.5038; neighbours 4 Cr at 2.36–2.41 Å
S ×2 at 0.9069 0.1558 0.7030; neighbours 3 Cr at 2.34–2.38 Å, 1 Fe at 2.42 Å
S ×2 at 0.1071 0.3557 0.9026; neighbours 3 Cr at 2.35–2.38 Å, 1 Fe at 2.42 Å
S ×2 at 0.3059 0.5547 0.1040; neighbours 4 Cr at 2.36–2.41 Å
Volume 574.5 Å³ per formula unit, formation energy -0.847 eV/atom

SrIr2In8
Space group Pbam (No. 55), 44 atoms in the conventional cell
Cell: a = 13.800 Å, b = 16.025 Å, c = 4.374 Å
Sr ×4 at 0.8410 0.6808 0.5000; neighbours 13 In at 3.38–3.74 Å, 2 Sr at 4.37 Å
In ×4 at 0.5197 0.8668 0.0000; neighbours 2 Ir at 2.93 Å, 8 In at 3.07–3.26 Å, 2 Sr at 3.38 Å
In ×4 at 0.6662 0.6221 0.0000; neighbours 2 Ir at 2.88 Å, 8 In at 2.88–3.45 Å, 2 Sr at 3.39 Å
In ×4 at 0.7396 0.8230 0.0000; neighbours 2 Ir at 2.80 Å, 8 In at 2.88–3.37 Å, 2 Sr at 3.45 Å
In ×4 at 0.8305 0.5118 0.0000; neighbours 2 Ir at 2.80 Å, 8 In at 2.88–3.34 Å, 2 Sr at 3.48 Å
In ×4 at 0.9483 0.8168 0.0000; neighbours 2 Ir at 2.86 Å, 8 In at 2.88–3.46 Å, 2 Sr at 3.42 Å
In ×4 at 0.5990 0.7471 0.5000; neighbours 2 Ir at 2.59–2.62 Å, 8 In at 3.11–3.19 Å, 2 Sr at 3.50–3.74 Å
In ×4 at 0.8402 0.9558 0.5000; neighbours 3 Ir at 2.70–2.82 Å, 10 In at 3.19–3.46 Å
In ×2 at 0.5000 0.5000 0.0000; neighbours 4 Ir at 2.71 Å, 8 In at 3.02–3.19 Å
In ×2 at 0.5000 0.0000 0.5000; neighbours 2 Ir at 2.63 Å, 8 In at 3.07–3.21 Å, 2 Sr at 3.63 Å
Ir ×4 at 0.5346 0.5952 0.5000; neighbours 9 In at 2.59–2.88 Å, 1 Ir at 3.20 Å
Ir ×4 at 0.6539 0.9037 0.5000; neighbours 9 In at 2.62–2.93 Å
Volume 241.8 Å³ per formula unit, formation energy -0.362 eV/atom

Eu2V2O5
Space group Ima2 (No. 46), 36 atoms in the conventional cell
Cell: a = 15.542 Å, b = 5.664 Å, c = 5.463 Å
Eu ×8 at 0.8920 0.4813 0.5063; neighbours 9 O at 2.44–3.25 Å
V ×4 at 0.5000 0.0000 0.5088; neighbours 6 O at 1.97–2.16 Å
V ×4 at 0.7500 0.5699 0.9715; neighbours 4 O at 1.88–1.95 Å
O ×8 at 0.5087 0.7482 0.7567; neighbours 2 V at 1.97 Å, 4 Eu at 2.56–2.63 Å
O ×8 at 0.8620 0.4518 0.0187; neighbours 2 V at 1.88–2.16 Å, 4 Eu at 2.50–3.25 Å
O ×4 at 0.7500 0.6301 0.6203; neighbours 2 V at 1.88–1.95 Å, 2 Eu at 2.44 Å
Volume 120.2 Å³ per formula unit, formation energy -2.831 eV/atom